Lowest-energy products of mixtures of solids, 0 K (computed)

Rh2Se3 + Tb2Se3: no products of lower energy found

H2S + Pd → H2 + PdS
Formation energies (kcal/mol): H2S -13; Pd 0; H2 0; PdS -20.
ΔE = 1×(0) + 1×(-20) − 1×(-13) − 1×(0) = -7 ± 5 kcal/mol

PdTe2 + Tm2Te3: no products of lower energy found

Ag2S + Cs2S → 2 Ag + 2 CsS
Formation energies (kcal/mol): Ag2S -7.1; Cs2S -86.3; Ag 0.0; CsS -53.7.
ΔE = 2×(0.0) + 2×(-53.7) − 1×(-7.1) − 1×(-86.3) ≈ -14 ± 5 kcal/mol

Sc2S3 + MnS → Sc2MnS4
Formation energies (kcal/mol): Sc2S3 -255.36; MnS -52.25; Sc2MnS4 -312.06.
ΔE = 1×(-312.06) − 1×(-255.36) − 1×(-52.25) ≈ -4 ± 4 kcal/mol

ZrI4 + LiI: no products of lower energy found

SrTe + SnTe: no products of lower energy found

4 FeCl3 + 3 Hf → 4 Fe + 3 HfCl4
Formation energies (kcal/mol): FeCl3 -98; Hf 0; Fe 0; HfCl4 -240.
ΔE = 4×(0) + 3×(-240) − 4×(-98) − 3×(0) = -328 ± 9 kcal/mol

2 FeF3 + 3 Mn → 2 Fe + 3 MnF2
Formation energies (kcal/mol): FeF3 -238.2; Mn 0.0; Fe 0.0; MnF2 -206.8.
ΔE = 2×(0.0) + 3×(-206.8) − 2×(-238.2) − 3×(0.0) ≈ -144 ± 5 kcal/mol

BaCl2 + CoCl2: no products of lower energy found

---

3 CO2 + 2 Co ⟶ C + 2 CoCO3   -1.96 ± 0.2 eV
SrSe + Np2Se5: no products of lower energy found
MoCl6 + TmCl3: no products of lower energy found
BeS + Sb2S3: no products of lower energy found
CrBr3 + TbBr3: no products of lower energy found
Hg2F2 + CoF2: no products of lower energy found
AgBr + AcBr3: no products of lower energy found
RhI3 + NbI5: no products of lower energy found

---

AgBr + WBr4: no products of lower energy found
Ho2O3 + CdO: no products of lower energy found
HfO2 + Au: no products of lower energy found
FeCl2 + BaCl2: no products of lower energy found
Tb2Se3 + Cu: no products of lower energy found
GeO2 + Re2O7: no products of lower energy found

---

2 GeI2 + 2 PI3 = P + 2 GeI4 + PI2
Formation energies (kJ/mol): GeI2 -89.4; PI3 -23.4; P 0.0; GeI4 -159.8; PI2 -23.2.
ΔE = 1×(0.0) + 2×(-159.8) + 1×(-23.2) − 2×(-89.4) − 2×(-23.4) ≈ -117 ± 30 kJ/mol

GeF4 + SbF5: no products of lower energy found

RhCl3 + AsCl5: no products of lower energy found

CdSe + Ag: no products of lower energy found

CdSe + TiSe2: no products of lower energy found

LiCl + AsCl5: no products of lower energy found

2 PbCl2 + Zr = 2 Pb + ZrCl4
Formation energies (kJ/mol): PbCl2 -358.7; Zr 0.0; Pb 0.0; ZrCl4 -988.4.
ΔE = 2×(0.0) + 1×(-988.4) − 2×(-358.7) − 1×(0.0) ≈ -271 ± 13 kJ/mol

SiBr4 + CeBr3: no products of lower energy found